## Crystal structure (computed, ±0.03 eV per atom)

K4Fe2O5
Space group P2_1/c (No. 14), 22 atoms in the conventional cell
Cell: a = 6.358 Å, b = 5.905 Å, c = 9.940 Å, β = 103.92 °
K ×4 at 0.2688 0.3788 0.5164
K ×4 at 0.0932 0.5926 0.8361
Fe ×4 at 0.4064 0.6138 0.1547
O ×4 at 0.6025 0.6462 0.7308
O ×4 at 0.1366 0.7650 0.5969
O ×2 at 0.5000 0.0000 0.5000
Volume 181.1 Å³ per formula unit, formation energy -18.95 eV per formula unit